Isostructural XCr2, X = Ti, Zr and Hf, P6_3/mmc (No. 194) (computed, from a machine-learned potential, ±5 kJ/mol per atom)

| compound | a (Å) | c (Å) | volume per formula unit (Å³) | X–Cr distance (Å) | formation energy from the elements (kJ/mol) |
| --- | --- | --- | --- | --- | --- |
| TiCr2 | 4.896 | 7.936 | 41.2 | 2.83 | -16 |
| ZrCr2 | 5.088 | 8.260 | 46.3 | 2.95 | -16 |
| HfCr2 | 5.051 | 8.212 | 45.4 | 2.93 | -29 |

* * *

Isostructural TCu2Te3, T = Ti, Zr and Hf, C2/m (No. 12) (±0.03 eV/atom)

| compound | a (Å) | b (Å) | c (Å) | β (°) | T–Te distance (Å) | formation energy (eV/atom) |
| --- | --- | --- | --- | --- | --- | --- |
| TiCu2Te3 | 19.685 | 3.967 | 7.083 | 96.0 | 2.64 | -0.521 |
| ZrCu2Te3 | 20.225 | 4.044 | 7.244 | 97.5 | 2.75 | -0.643 |
| HfCu2Te3 | 20.142 | 4.036 | 7.222 | 97.4 | 2.74 | -0.618 |